# Crystal structures (computed, ±1.2 kcal/mol per atom)

### Ga2Fe2S5
Space group R-3m (No. 166), 27 atoms in the conventional cell
Cell: a = 3.643 Å, c = 45.010 Å
Ga ×6 at 0.3333 0.6667 0.9425
Fe ×6 at 0.0000 0.0000 0.8657
S ×6 at 0.6667 0.3333 0.7018
S ×6 at 0.0000 0.0000 0.7728
S ×3 at 0.6667 0.3333 0.8333
Volume 172.5 Å³ per formula unit, formation energy -144 kcal/mol
Same arrangement of atoms: Zn2Ga2S5, Zn2Al2S5

### LiV2P3O12
Space group P-1 (No. 2), 36 atoms in the conventional cell
Cell: a = 6.029 Å, b = 7.831 Å, c = 9.301 Å, α = 104.79 °, β = 108.26 °, γ = 90.19 °
Li ×2 at 0.5172 0.2524 0.0444
V ×2 at 0.0334 0.4033 0.7278
V ×2 at 0.6879 0.9086 0.7331
P ×2 at 0.5043 0.2797 0.6435
P ×2 at 0.1326 0.7774 0.6458
P ×2 at 0.9648 0.2497 0.0003
O ×2 at 0.7772 0.0937 0.9433
O ×2 at 0.1580 0.5933 0.9345
O ×2 at 0.0456 0.2624 0.8613
O ×2 at 0.8014 0.7643 0.8749
O ×2 at 0.3476 0.3326 0.7441
O ×2 at 0.7149 0.4167 0.7163
O ×2 at 0.5809 0.0890 0.6556
O ×2 at 0.3892 0.8246 0.7515
O ×2 at 0.9957 0.9131 0.7237
O ×2 at 0.9119 0.2279 0.5244
O ×2 at 0.0594 0.5867 0.6486
O ×2 at 0.6095 0.7372 0.5300
Volume 200.8 Å³ per formula unit, formation energy -1022 kcal/mol

### LaYbPt2
Space group Fm-3m (No. 225), 16 atoms in the conventional cell
Cell: a = 7.080 Å
La ×4 at 0.0000 0.0000 0.5000
Yb ×4 at 0.5000 0.0000 0.5000
Pt ×8 at 0.7500 0.7500 0.2500
Volume 88.7 Å³ per formula unit, formation energy -87 kcal/mol
Same arrangement of atoms: ThCu2Cd

### La6ZnSb15
Space group Imm2 (No. 44), 44 atoms in the conventional cell
Cell: a = 4.279 Å, b = 19.460 Å, c = 15.432 Å
La ×4 at 0.0000 0.3669 0.2334
La ×4 at 0.0000 0.6367 0.9587
La ×4 at 0.5000 0.6747 0.6004
Zn ×2 at 0.0000 0.5000 0.3564
Sb ×4 at 0.5000 0.7037 0.8123
Sb ×4 at 0.5000 0.3012 0.3838
Sb ×2 at 0.5000 0.5000 0.5269
Sb ×2 at 0.5000 0.5000 0.7121
Sb ×4 at 0.0000 0.7999 0.5972
Sb ×4 at 0.0000 0.3917 0.4595
Sb ×4 at 0.0000 0.6079 0.7470
Sb ×2 at 0.5000 0.5000 0.2480
Sb ×2 at 0.5000 0.5000 0.9507
Sb ×2 at 0.0000 0.5000 0.0859
Volume 642.6 Å³ per formula unit, formation energy -436 kcal/mol

### SmDy3
Space group P6_3/mmc (No. 194), 8 atoms in the conventional cell
Cell: a = 7.116 Å, c = 5.674 Å
Sm ×2 at 0.6667 0.3333 0.2500
Dy ×6 at 0.8340 0.1660 0.7500
Volume 124.4 Å³ per formula unit, formation energy 0 kcal/mol
Same arrangement of atoms: Ir3Sn, Mg3Cr, Ba3Bi, CuAg3

### MgNi2Tb2O6
Space group R3 (No. 146), 33 atoms in the conventional cell
Cell: a = 5.382 Å, c = 15.881 Å
Tb ×3 at 0.0000 0.0000 0.1617
Tb ×3 at 0.6667 0.3333 0.1479
Mg ×3 at 0.3333 0.6667 0.0155
Ni ×3 at 0.6667 0.3333 0.3210
Ni ×3 at 0.3333 0.6667 0.2994
O ×9 at 0.9831 0.6716 0.0627
O ×9 at 0.9813 0.3183 0.2471
Volume 132.8 Å³ per formula unit, formation energy -641 kcal/mol

# Crystal structures (±0.03 eV per atom)

XeAsTeO2F11
Space group P-1 (No. 2), 32 atoms in the conventional cell
Cell: a = 5.024 Å, b = 7.230 Å, c = 14.025 Å, α = 88.17 °, β = 81.82 °, γ = 80.42 °
Te ×2 at 0.7189 0.2359 0.3650; neighbours 4 F at 1.82 Å, 2 O at 1.92–1.94 Å
As ×2 at 0.6150 0.2461 0.8736; neighbours 6 F at 1.70–1.82 Å
Xe ×2 at 0.8809 0.2478 0.1201; neighbours 1 O at 1.97 Å, 1 F at 2.35 Å
O ×2 at 0.9592 0.2865 0.2512; neighbours 1 Te at 1.92 Å, 1 Xe at 1.97 Å
O ×2 at 0.8619 0.4198 0.4322; neighbours 1 F at 1.43 Å, 1 Te at 1.94 Å
F ×2 at 0.8407 0.5858 0.3739; neighbours 1 O at 1.43 Å
F ×2 at 0.5950 0.0541 0.3044; neighbours 1 Te at 1.83 Å
F ×2 at 0.5015 0.1915 0.4761; neighbours 1 Te at 1.82 Å
F ×2 at 0.4378 0.4063 0.3290; neighbours 1 Te at 1.83 Å
F ×2 at 0.9904 0.0615 0.4038; neighbours 1 Te at 1.83 Å
F ×2 at 0.3866 0.3346 0.9712; neighbours 1 As at 1.72 Å
F ×2 at 0.3802 0.3081 0.7978; neighbours 1 As at 1.70 Å
F ×2 at 0.8637 0.1493 0.7855; neighbours 1 As at 1.70 Å
F ×2 at 0.7271 0.4577 0.8581; neighbours 1 As at 1.71 Å
F ×2 at 0.5215 0.0292 0.8964; neighbours 1 As at 1.72 Å
F ×2 at 0.8588 0.1835 0.9581; neighbours 1 As at 1.82 Å, 1 Xe at 2.35 Å
Volume 248.6 Å³ per formula unit, formation energy −24.33 eV per formula unit

Sr2TbFeO6
Space group Fm-3m (No. 225), 40 atoms in the conventional cell
Cell: a = 7.973 Å
Sr ×8 at 0.2500 0.2500 0.7500; neighbours 12 O at 2.82 Å
Tb ×4 at 0.0000 0.0000 0.0000; neighbours 6 O at 2.11 Å
Fe ×4 at 0.0000 0.5000 0.0000; neighbours 6 O at 1.88 Å
O ×24 at 0.2354 0.5000 0.0000; neighbours 1 Fe at 1.88 Å, 1 Tb at 2.11 Å, 4 Sr at 2.82 Å
Volume 126.7 Å³ per formula unit, formation energy −27.26 eV per formula unit
Same arrangement of atoms: Cs2CuPrBr6, Ba2LuReO6, Ba2PrHfO6, Sr2InSbO6